# Relaxed crystal structures (computed, ±0.03 eV/atom)

### CaY3Ti4O12
Space group P1 (No. 1), 20 atoms in the conventional cell
Cell: a = 5.328 Å, b = 5.610 Å, c = 7.619 Å, α = 89.83 °, β = 89.91 °, γ = 89.99 °
Ca ×1 at 0.9863 0.9379 0.0016; neighbours 8 O at 2.29–2.77 Å
Y ×1 at 0.5210 0.4300 0.0036; neighbours 8 O at 2.23–2.79 Å
Y ×1 at 0.0177 0.0730 0.4977; neighbours 8 O at 2.23–2.71 Å
Y ×1 at 0.4814 0.5698 0.4988; neighbours 8 O at 2.25–2.65 Å
Ti ×1 at 0.9992 0.5030 0.7524; neighbours 6 O at 1.94–2.10 Å
Ti ×1 at 0.5029 0.9996 0.2496; neighbours 6 O at 1.95–2.09 Å
Ti ×1 at 0.9984 0.5040 0.2490; neighbours 6 O at 1.97–2.08 Å
Ti ×1 at 0.5019 0.9993 0.7534; neighbours 6 O at 1.90–2.01 Å
O ×1 at 0.4020 0.0370 0.9916; neighbours 2 Ti at 1.90–2.05 Å, 1 Ca at 2.29 Å, 1 Y at 2.30 Å
O ×1 at 0.1156 0.5308 0.9932; neighbours 2 Ti at 1.94–2.05 Å, 1 Y at 2.23 Å, 1 Ca at 2.39 Å
O ×1 at 0.6178 0.9591 0.5071; neighbours 2 Ti at 1.99–2.07 Å, 2 Y at 2.23–2.30 Å
O ×1 at 0.8880 0.4648 0.5063; neighbours 2 Ti at 1.98–2.06 Å, 2 Y at 2.25–2.31 Å
O ×1 at 0.1993 0.8116 0.3082; neighbours 2 Ti at 1.98–2.08 Å, 2 Y at 2.28–2.49 Å, 1 Ca at 2.69 Å
O ×1 at 0.3076 0.2925 0.6858; neighbours 2 Ti at 2.01–2.09 Å, 3 Y at 2.30–2.79 Å
O ×1 at 0.7907 0.1971 0.8027; neighbours 2 Ti at 1.94–2.08 Å, 1 Ca at 2.34 Å, 2 Y at 2.47–2.71 Å
O ×1 at 0.6873 0.6817 0.2034; neighbours 2 Ti at 1.97–2.07 Å, 2 Y at 2.26–2.58 Å, 1 Ca at 2.64 Å
O ×1 at 0.7993 0.1936 0.2030; neighbours 2 Ti at 1.95–2.07 Å, 1 Ca at 2.33 Å, 2 Y at 2.50–2.62 Å
O ×1 at 0.6778 0.6959 0.8039; neighbours 2 Ti at 1.98–2.06 Å, 2 Y at 2.28–2.65 Å, 1 Ca at 2.61 Å
O ×1 at 0.2040 0.8089 0.6855; neighbours 2 Ti at 1.98–2.10 Å, 2 Y at 2.28–2.45 Å, 1 Ca at 2.77 Å
O ×1 at 0.3016 0.3107 0.3034; neighbours 2 Ti at 1.99–2.09 Å, 3 Y at 2.29–2.65 Å
Volume 227.8 Å³ per formula unit, formation energy -3.558 eV/atom

### Ca3YTi4O12
Space group Pm (No. 6), 20 atoms in the conventional cell
Cell: a = 5.335 Å, b = 7.609 Å, c = 5.466 Å, β = 90.21 °
Ca ×1 at 0.4899 0.5000 0.4525; neighbours 9 O at 2.32–3.07 Å
Ca ×1 at 0.9920 0.0000 0.0436; neighbours 10 O at 2.33–3.13 Å
Ca ×1 at 0.5106 0.0000 0.5479; neighbours 10 O at 2.32–3.14 Å
Y ×1 at 0.0112 0.5000 0.9407; neighbours 9 O at 2.27–3.14 Å
Ti ×2 at 0.9981 0.2484 0.4965; neighbours 6 O at 1.94–1.99 Å
Ti ×2 at 0.5026 0.7515 0.0013; neighbours 6 O at 1.94–1.99 Å
O ×1 at 0.5947 0.5000 0.0234; neighbours 2 Ti at 1.98 Å, 2 Y at 2.27–3.14 Å, 1 Ca at 2.41 Å
O ×1 at 0.9190 0.5000 0.5260; neighbours 2 Ti at 1.97 Å, 1 Y at 2.32 Å, 2 Ca at 2.32–3.07 Å
O ×1 at 0.4239 0.0000 0.9787; neighbours 2 Ti at 1.94 Å, 4 Ca at 2.33–3.14 Å
O ×1 at 0.0806 0.0000 0.4780; neighbours 2 Ti at 1.94 Å, 4 Ca at 2.32–3.13 Å
O ×2 at 0.7978 0.7858 0.7963; neighbours 2 Ti at 1.95–1.98 Å, 2 Ca at 2.36–2.61 Å, 1 Y at 2.58 Å
O ×2 at 0.7023 0.2085 0.2954; neighbours 2 Ti at 1.94 Å, 3 Ca at 2.34–2.64 Å
O ×2 at 0.1994 0.2989 0.2014; neighbours 2 Ti at 1.98–1.99 Å, 1 Y at 2.32 Å, 2 Ca at 2.57–2.67 Å
O ×2 at 0.2889 0.7019 0.7137; neighbours 2 Ti at 1.97 Å, 2 Ca at 2.36–2.72 Å, 1 Y at 2.47 Å
Volume 221.9 Å³ per formula unit, formation energy -3.497 eV/atom

### Ca2YTiO5
Space group Cc (No. 9), 36 atoms in the conventional cell
Cell: a = 16.823 Å, b = 5.608 Å, c = 5.533 Å, β = 108.01 °
Ca ×4 at 0.1484 0.7711 0.8711; neighbours 7 O at 2.29–3.08 Å
Ca ×4 at 0.8510 0.7707 0.6517; neighbours 7 O at 2.29–3.06 Å
Y ×4 at 0.0025 0.2882 0.7097; neighbours 4 O at 2.10–2.21 Å
Ti ×4 at 0.2495 0.7506 0.5164; neighbours 6 O at 1.96–2.15 Å
O ×4 at 0.0016 0.3381 0.3127; neighbours 2 Y at 2.17–2.21 Å, 2 Ca at 2.47–2.49 Å
O ×4 at 0.1198 0.8398 0.4355; neighbours 1 Y at 2.11 Å, 1 Ti at 2.15 Å, 2 Ca at 2.29–2.34 Å
O ×4 at 0.8784 0.1658 0.6099; neighbours 1 Y at 2.10 Å, 1 Ti at 2.12 Å, 2 Ca at 2.29–2.46 Å
O ×4 at 0.7715 0.4586 0.8144; neighbours 2 Ti at 1.96–2.07 Å, 4 Ca at 2.32–3.08 Å
O ×4 at 0.2273 0.4569 0.7175; neighbours 2 Ti at 1.96–2.08 Å, 4 Ca at 2.34–3.06 Å
Volume 124.1 Å³ per formula unit, formation energy -3.318 eV/atom

### CaYTi2O6
Space group Pmn2_1 (No. 31), 20 atoms in the conventional cell
Cell: a = 7.610 Å, b = 5.515 Å, c = 5.324 Å
Ca ×2 at 0.0000 0.3029 0.9888; neighbours 9 O at 2.31–3.09 Å
Y ×2 at 0.0000 0.8153 0.5148; neighbours 9 O at 2.25–3.18 Å
Ti ×4 at 0.7498 0.7460 0.0005; neighbours 6 O at 1.96–1.99 Å
O ×4 at 0.3024 0.4469 0.1926; neighbours 2 Ti at 1.98 Å, 1 Y at 2.29 Å, 2 Ca at 2.58–2.67 Å
O ×4 at 0.7035 0.9590 0.2957; neighbours 2 Ti at 1.99 Å, 1 Ca at 2.35 Å, 2 Y at 2.49–2.66 Å
O ×2 at 0.0000 0.2207 0.4147; neighbours 2 Ti at 1.96 Å, 1 Y at 2.30 Å, 2 Ca at 2.31–3.09 Å
O ×2 at 0.0000 0.7218 0.1040; neighbours 2 Ti at 1.99 Å, 2 Y at 2.25–3.18 Å, 1 Ca at 2.39 Å
Volume 111.7 Å³ per formula unit, formation energy -3.524 eV/atom

### Ca2Zr5Ti2O16
Space group Iba2 (No. 45), 200 atoms in the conventional cell
Cell: a = 10.093 Å, b = 15.148 Å, c = 15.172 Å
Ca ×8 at 0.1234 0.5813 0.0811; neighbours 8 O at 2.31–2.59 Å
Ca ×8 at 0.3734 0.4174 0.4170; neighbours 8 O at 2.31–2.57 Å
Zr ×8 at 0.1083 0.7330 0.9106; neighbours 7 O at 2.06–2.19 Å
Zr ×8 at 0.3585 0.5892 0.2699; neighbours 7 O at 2.07–2.24 Å
Zr ×8 at 0.8876 0.7692 0.0869; neighbours 7 O at 2.08–2.22 Å
Zr ×8 at 0.1384 0.4122 0.2329; neighbours 7 O at 2.07–2.21 Å
Zr ×8 at 0.6234 0.7378 0.2363; neighbours 8 O at 2.07–2.82 Å
Ti ×8 at 0.1217 0.5844 0.4148; neighbours 6 O at 1.92–1.97 Å
Ti ×8 at 0.3718 0.4204 0.0794; neighbours 6 O at 1.83–2.09 Å
O ×8 at 0.7454 0.6696 0.6838; neighbours 3 Zr at 2.07–2.20 Å, 1 Ca at 2.44 Å
O ×8 at 0.4971 0.3162 0.8292; neighbours 3 Zr at 2.06–2.20 Å, 1 Ca at 2.41 Å
O ×8 at 0.7573 0.3287 0.8159; neighbours 3 Zr at 2.07–2.19 Å, 1 Ca at 2.43 Å
O ×8 at 0.5085 0.1828 0.1678; neighbours 3 Zr at 2.07–2.18 Å, 1 Ca at 2.42 Å
O ×8 at 0.9585 0.1710 0.0068; neighbours 1 Ti at 1.97 Å, 2 Zr at 2.17 Å, 1 Ca at 2.55 Å
O ×8 at 0.2059 0.4943 0.8287; neighbours 1 Ti at 1.96 Å, 2 Zr at 2.14–2.18 Å, 1 Ca at 2.54 Å
O ×8 at 0.0462 0.3270 0.9929; neighbours 1 Ti at 1.95 Å, 2 Zr at 2.15–2.19 Å, 1 Ca at 2.58 Å
O ×8 at 0.2941 0.5072 0.6729; neighbours 1 Ti at 1.96 Å, 2 Zr at 2.17–2.19 Å, 1 Ca at 2.59 Å
O ×8 at 0.7464 0.6694 0.1392; neighbours 1 Ti at 2.02 Å, 3 Zr at 2.19–2.22 Å
O ×8 at 0.0014 0.3646 0.3324; neighbours 1 Ti at 1.92 Å, 3 Zr at 2.17–2.72 Å
O ×8 at 0.2429 0.8354 0.8672; neighbours 1 Ti at 1.97 Å, 3 Zr at 2.13–2.82 Å
O ×8 at 0.5008 0.6404 0.1690; neighbours 1 Ti at 2.09 Å, 3 Zr at 2.17–2.24 Å
O ×8 at 0.2525 0.1798 0.9997; neighbours 2 Zr at 2.09–2.11 Å, 2 Ca at 2.31 Å
O ×4 at 0.5000 0.5000 0.8202; neighbours 2 Zr at 2.11 Å, 2 Ca at 2.31 Å
O ×4 at 0.0000 0.5000 0.6800; neighbours 2 Zr at 2.09 Å, 2 Ca at 2.31 Å
O ×8 at 0.7492 0.0370 0.0015; neighbours 2 Ti at 1.83–1.97 Å, 2 Ca at 2.51–2.55 Å
O ×4 at 0.0000 0.5000 0.9628; neighbours 2 Ti at 1.92 Å, 2 Ca at 2.51 Å
O ×4 at 0.5000 0.5000 0.5385; neighbours 2 Ti at 1.87 Å, 2 Ca at 2.57 Å
Volume 289.9 Å³ per formula unit, formation energy -3.662 eV/atom

### Ca2Zr5Ti2O16
Space group Pbca (No. 61), 200 atoms in the conventional cell
Cell: a = 10.098 Å, b = 15.175 Å, c = 15.160 Å
Ca ×8 at 0.1263 0.6678 0.0812; neighbours 8 O at 2.31–2.60 Å
Ca ×8 at 0.8765 0.8325 0.0831; neighbours 8 O at 2.31–2.57 Å
Zr ×8 at 0.3920 0.0191 0.9101; neighbours 7 O at 2.07–2.23 Å
Zr ×8 at 0.3876 0.5173 0.0866; neighbours 7 O at 2.08–2.23 Å
Zr ×8 at 0.3563 0.1603 0.7315; neighbours 7 O at 2.06–2.19 Å
Zr ×8 at 0.6363 0.3363 0.7321; neighbours 7 O at 2.09–2.21 Å
Zr ×8 at 0.1258 0.5170 0.2654; neighbours 8 O at 2.07–2.90 Å
Ti ×8 at 0.8769 0.8365 0.4145; neighbours 6 O at 1.92–1.97 Å
Ti ×8 at 0.6266 0.8268 0.5775; neighbours 6 O at 1.84–2.08 Å
O ×8 at 0.0434 0.0779 0.5057; neighbours 1 Ti at 1.95 Å, 2 Zr at 2.17–2.18 Å, 1 Ca at 2.56 Å
O ×8 at 0.2496 0.9301 0.4984; neighbours 2 Zr at 2.09 Å, 2 Ca at 2.31 Å
O ×8 at 0.4916 0.3818 0.3355; neighbours 1 Ti at 1.92 Å, 3 Zr at 2.13–2.90 Å
O ×8 at 0.2975 0.7428 0.6723; neighbours 1 Ti at 1.95 Å, 2 Zr at 2.14–2.19 Å, 1 Ca at 2.60 Å
O ×8 at 0.7525 0.7858 0.5002; neighbours 2 Ti at 1.84–1.96 Å, 2 Ca at 2.52 Å
O ×8 at 0.5077 0.5652 0.8286; neighbours 3 Zr at 2.07–2.19 Å, 1 Ca at 2.44 Å
O ×8 at 0.7466 0.9224 0.1850; neighbours 3 Zr at 2.06–2.20 Å, 1 Ca at 2.44 Å
O ×8 at 0.7494 0.0828 0.1395; neighbours 1 Ti at 2.08 Å, 3 Zr at 2.16–2.23 Å
O ×8 at 0.7472 0.5840 0.8679; neighbours 1 Ti at 1.92 Å, 3 Zr at 2.17–2.84 Å
O ×8 at 0.5043 0.0663 0.1709; neighbours 3 Zr at 2.07–2.20 Å, 1 Ca at 2.44 Å
O ×8 at 0.7416 0.0813 0.3170; neighbours 3 Zr at 2.08–2.19 Å, 1 Ca at 2.43 Å
O ×8 at 0.4994 0.2496 0.4646; neighbours 2 Ti at 1.84–1.97 Å, 2 Ca at 2.51 Å
O ×8 at 0.5037 0.7504 0.3201; neighbours 2 Zr at 2.09–2.11 Å, 2 Ca at 2.31 Å
O ×8 at 0.0447 0.9221 0.9929; neighbours 1 Ti at 1.98 Å, 2 Zr at 2.14–2.19 Å, 1 Ca at 2.57 Å
O ×8 at 0.7097 0.7558 0.6718; neighbours 1 Ti at 1.98 Å, 2 Zr at 2.17 Å, 1 Ca at 2.54 Å
O ×8 at 0.4967 0.1120 0.3320; neighbours 1 Ti at 2.07 Å, 3 Zr at 2.15–2.23 Å
Volume 290.4 Å³ per formula unit, formation energy -3.664 eV/atom